Mixtures of solids and their lowest-energy products at 0 K (calculated, from a machine-learned potential)

3 Ce2O3 + Bi2O3 = 2 Bi + 6 CeO2   -148 ± 9 kcal/mol
CrBr3 + 3 Rb = Cr + 3 RbBr   -186 ± 3 kcal/mol
2 PdS + Mo = 2 Pd + MoS2   -26 ± 4 kcal/mol
CuF2 + XeF4: no products of lower energy found

* * *

CaSe + Np2Se5: no products of lower energy found

BaS + SnS → BaSnS2
Formation energies (eV): BaS -4.91; SnS -1.06; BaSnS2 -6.11.
ΔE = 1×(-6.11) − 1×(-4.91) − 1×(-1.06) = -0.14 ± 0.09 eV

K2Se + Ti: no products of lower energy found

BaSe + Sc2Se3: no products of lower energy found

* * *

Ho2S3 + W: no products of lower energy found

PI3 + Y ⟶ P + YI3
Formation energies (kJ/mol): PI3 -23; Y 0; P 0; YI3 -631.
ΔE = 1×(0) + 1×(-631) − 1×(-23) − 1×(0) = -608 ± 10 kJ/mol

9 NbCl5 + 7 Bi ⟶ 7 BiCl3 + 3 Nb3Cl8
Formation energies (kJ/mol): NbCl5 -809.8; Bi 0.0; BiCl3 -388.3; Nb3Cl8 -1614.0.
ΔE = 7×(-388.3) + 3×(-1614.0) − 9×(-809.8) − 7×(0.0) ≈ -272 ± 80 kJ/mol

* * *

TcI4 + HoI3: no products of lower energy found

Ta3N5 + EuN: no products of lower energy found